# Crystal structures (computed, ±0.05 eV per atom)

DyRh2Si2
Space group I4/mmm (No. 139), 10 atoms in the conventional cell
Cell: a = 4.025 Å, c = 9.878 Å
Dy ×2 at 0.5000 0.5000 0.5000
Si ×4 at 0.5000 0.5000 0.1222
Rh ×4 at 0.0000 0.5000 0.2500
Volume 80.0 Å³ per formula unit, formation energy -5.67 eV per formula unit

---

DyRhSi
Space group Pnma (No. 62), 12 atoms in the conventional cell
Cell: a = 6.867 Å, b = 4.204 Å, c = 7.312 Å
Dy ×4 at 0.9997 0.2500 0.8123
Si ×4 at 0.2970 0.2500 0.1057
Rh ×4 at 0.1513 0.2500 0.4320
Volume 52.8 Å³ per formula unit, formation energy -3.19 eV per formula unit

---

Dy2Rh3Si5
Space group Ibam (No. 72), 40 atoms in the conventional cell
Cell: a = 9.788 Å, b = 11.551 Å, c = 5.681 Å
Dy ×8 at 0.2688 0.1323 0.5000
Si ×8 at 0.8409 0.8959 0.0000
Si ×8 at 0.5000 0.7207 0.7500
Si ×4 at 0.5000 0.0000 0.7500
Rh ×4 at 0.5000 0.5000 0.2500
Rh ×8 at 0.3921 0.1402 0.0000
Volume 160.6 Å³ per formula unit, formation energy -9.82 eV per formula unit

---

SmDyRh2
Space group Fm-3m (No. 225), 16 atoms in the conventional cell
Cell: a = 6.828 Å
Sm ×4 at 0.0000 0.0000 0.0000
Dy ×4 at 0.0000 0.5000 0.0000
Rh ×8 at 0.7500 0.7500 0.7500
Volume 79.6 Å³ per formula unit, formation energy -3.16 eV per formula unit

---

DyRhSn
Space group P-62m (No. 189), 9 atoms in the conventional cell
Cell: a = 7.508 Å, c = 3.752 Å
Dy ×3 at 0.4048 0.4048 0.0000
Sn ×3 at 0.7377 0.7377 0.5000
Rh ×2 at 0.6667 0.3333 0.5000
Rh ×1 at 0.0000 0.0000 0.0000
Volume 61.1 Å³ per formula unit, formation energy -2.97 eV per formula unit

---

Dy2Rh3Sn5
Space group Cmc2_1 (No. 36), 40 atoms in the conventional cell
Cell: a = 4.380 Å, b = 26.035 Å, c = 7.125 Å
Dy ×4 at 0.5000 0.8279 0.2393
Dy ×4 at 0.5000 0.5237 0.2650
Sn ×4 at 0.0000 0.6204 0.2684
Sn ×4 at 0.0000 0.7942 0.9478
Sn ×4 at 0.0000 0.9028 0.3920
Sn ×4 at 0.0000 0.5478 0.6015
Sn ×4 at 0.5000 0.7092 0.0210
Rh ×4 at 0.5000 0.9494 0.4851
Rh ×4 at 0.0000 0.7232 0.2329
Rh ×4 at 0.5000 0.6067 0.5190
Volume 203.1 Å³ per formula unit, formation energy -8.12 eV per formula unit